Crystal structures (calculated, ±0.05 eV/atom)

### Tm2Au2In
Space group P4/mbm (No. 127), 10 atoms in the conventional cell
Cell: a = 7.743 Å, c = 3.678 Å
Tm ×4 at 0.3310 0.1690 0.0000; neighbours 6 Au at 2.88–2.97 Å, 4 In at 3.42 Å, 7 Tm at 3.68–4.07 Å
In ×2 at 0.0000 0.0000 0.5000; neighbours 4 Au at 3.04 Å, 8 Tm at 3.42 Å
Au ×4 at 0.1291 0.3709 0.5000; neighbours 1 Au at 2.83 Å, 6 Tm at 2.88–2.97 Å, 2 In at 3.04 Å
Volume 110.2 Å³ per formula unit, formation energy -0.848 eV/atom
Same arrangement of atoms: Tm2Au2Sn, Nd2Cu2Cd, Yb2Au2Pb, Lu2Au2In

---

### MgTm2Se4
Space group Pnma (No. 62), 28 atoms in the conventional cell
Cell: a = 12.994 Å, b = 3.952 Å, c = 13.685 Å
Tm ×4 at 0.1161 0.7500 0.5761; neighbours 6 Se at 2.78–2.89 Å
Tm ×4 at 0.1401 0.7500 0.2031; neighbours 6 Se at 2.73–2.89 Å
Mg ×4 at 0.1137 0.2500 0.9502; neighbours 5 Se at 2.66–2.72 Å
Se ×4 at 0.0103 0.2500 0.1177; neighbours 3 Mg at 2.66–2.71 Å, 2 Tm at 2.85 Å
Se ×4 at 0.0290 0.7500 0.3821; neighbours 4 Tm at 2.79–2.89 Å
Se ×4 at 0.2237 0.7500 0.7516; neighbours 3 Tm at 2.73–2.78 Å
Se ×4 at 0.2589 0.2500 0.5148; neighbours 2 Mg at 2.72 Å, 3 Tm at 2.84–2.89 Å
Volume 175.7 Å³ per formula unit, formation energy -1.904 eV/atom

---

### Sr2RuN2
Space group I4/mmm (No. 139), 10 atoms in the conventional cell
Cell: a = 3.882 Å, c = 12.583 Å
Sr ×4 at 0.0000 0.0000 0.6420; neighbours 5 N at 2.68–2.74 Å
Ru ×2 at 0.5000 0.5000 0.5000; neighbours 2 N at 1.82 Å
N ×4 at 0.5000 0.5000 0.6448; neighbours 1 Ru at 1.82 Å, 5 Sr at 2.68–2.74 Å
Volume 94.8 Å³ per formula unit, formation energy -0.475 eV/atom
Same arrangement of atoms: Sr2PtN2, Na2PdH2, Ba2ZnN2, Ba2PdN2

---

### BiH3
Space group Cm (No. 8), 8 atoms in the conventional cell
Cell: a = 6.321 Å, b = 6.524 Å, c = 4.660 Å, β = 132.48 °
Bi ×2 at 0.7089 0.5000 0.1309; neighbours 3 H at 1.79 Å
H ×4 at 0.9565 0.6954 0.4677; neighbours 1 Bi at 1.79 Å
H ×2 at 0.8713 0.5000 0.9300; neighbours 1 Bi at 1.80 Å
Volume 70.9 Å³ per formula unit, formation energy 0.460 eV/atom